## Crystal structures of SbO2 (computed, ±7 meV/atom)

a) C2/c, 37.4 Å³ per formula unit, relative energy 0 meV/atom; a = 12.017 Å, b = 4.820 Å, c = 5.342 Å, β = 104.9 °
   Sb: 4 to 6 O at 1.96–2.19 Å
   O: 2 to 3 Sb at 1.96–2.19 Å

b) P1, 49.5 Å³ per formula unit, relative energy 194 meV/atom; a = 6.007 Å, b = 7.537 Å, c = 14.084 Å, α = 78.2 °, β = 85.4 °, γ = 72.1 °
   Sb: 3 to 6 O at 1.91–2.39 Å
   O: 2 to 3 Sb at 1.91–2.39 Å

c) Imma, 42.4 Å³ per formula unit, relative energy 210 meV/atom; a = 6.209 Å, b = 7.250 Å, c = 7.536 Å
   Sb: 4 to 6 O at 1.95–2.39 Å
   O: 2 to 3 Sb at 1.95–2.39 Å

* * *

## Crystal structures of SbOF (±0.5 kcal/mol)

1) Pnma, 48.5 Å³ per formula unit, relative energy 0.0 kcal/mol; a = 8.845 Å, b = 4.069 Å, c = 5.387 Å
   Sb (0.571, 0.750, 0.784): 1 F at 1.95 Å, 3 O at 1.99–2.15 Å
   O (0.444, 0.750, 0.090): 3 Sb at 1.99–2.15 Å
   F (0.735, 0.250, 0.454): 1 Sb at 1.95 Å

2) P2_1/c, 47.3 Å³ per formula unit, relative energy 4.2 kcal/mol; a = 5.643 Å, b = 6.515 Å, c = 5.203 Å, β = 98.4 °
   Sb (0.770, 0.480, 0.802): 2 O at 2.00 Å, 1 F at 2.02 Å
   O (0.927, 0.144, 0.637): 2 Sb at 2.00 Å
   F (0.618, 0.821, 0.528): 1 Sb at 2.02 Å

3) P4/nmm, 41.8 Å³ per formula unit, relative energy 18.0 kcal/mol; a = 3.857 Å, c = 5.620 Å; origin choice 2
   Sb (0.750, 0.750, 0.713): 4 O at 2.27 Å
   O (0.750, 0.250, 0.500): 4 Sb at 2.27 Å
   F (0.750, 0.250, 0.000): no near neighbours

* * *

## Crystal structures of SbP4O12 (±11 kJ/mol)

1) P2_1, 243.2 Å³ per formula unit, relative energy 0.0 kJ/mol; a = 7.233 Å, b = 18.876 Å, c = 7.266 Å, β = 101.3 °
   Sb: 5 to 6 O at 1.93–2.46 Å
   P: 4 O at 1.44–1.63 Å
   O: 1 to 2 P at 1.44–1.63 Å, 0 to 1 Sb at 1.93–2.46 Å
2) P2_1/c, 211.7 Å³ per formula unit, relative energy 92.9 kJ/mol; a = 7.227 Å, b = 12.794 Å, c = 11.356 Å, β = 126.3 °
   Sb: 6 O at 2.04–2.23 Å
   P: 4 O at 1.45–1.62 Å
   O: 1 to 2 P at 1.45–1.62 Å, 0 to 1 Sb at 2.04–2.23 Å
3) C2/m, 292.1 Å³ per formula unit, relative energy 183.0 kJ/mol; a = 17.665 Å, b = 12.767 Å, c = 5.421 Å, β = 107.1 °
   Sb: 6 O at 2.06–2.13 Å
   P: 4 O at 1.44–1.64 Å
   O: 1 to 2 P at 1.44–1.64 Å, 0 to 1 Sb at 2.06–2.13 Å
4) P2_1/c, 207.6 Å³ per formula unit, relative energy 84.0 kJ/mol; a = 6.997 Å, b = 13.007 Å, c = 11.135 Å, β = 125.0 °
   Sb: 7 O at 2.06–2.30 Å
   P: 4 O at 1.46–1.61 Å
   O: 1 to 2 P at 1.46–1.61 Å, 0 to 1 Sb at 2.06–2.30 Å
5) P1, 216.5 Å³ per formula unit, relative energy 30.7 kJ/mol; a = 6.954 Å, b = 7.236 Å, c = 8.607 Å, α = 90.8 °, β = 90.3 °, γ = 90.9 °
   Sb: 5 to 7 O at 1.96–2.44 Å
   P: 4 O at 1.45–1.61 Å
   O: 1 to 2 P at 1.45–1.61 Å, 0 to 1 Sb at 1.96–2.44 Å
6) C2/c, 218.1 Å³ per formula unit, relative energy 110.8 kJ/mol; a = 12.107 Å, b = 8.356 Å, c = 10.088 Å, β = 121.3 °
   Sb: 6 O at 2.05–2.19 Å
   P: 4 O at 1.45–1.61 Å
   O: 1 to 2 P at 1.45–1.61 Å, 0 to 1 Sb at 2.05–2.19 Å

* * *

## Crystal structures of SbPO4 (±0.9 kcal/mol)

a) Cc, 95.5 Å³ per formula unit, relative energy 18.1 kcal/mol; a = 17.935 Å, b = 5.149 Å, c = 18.720 Å, β = 117.9 °
   Sb: 3 to 4 O at 1.98–2.37 Å
   P: 4 O at 1.47–1.66 Å
   O: 1 P at 1.47–1.66 Å, 0 to 2 Sb at 1.98–2.37 Å

b) Pnma, 80.0 Å³ per formula unit, relative energy 1.1 kcal/mol; a = 9.371 Å, b = 6.706 Å, c = 5.094 Å
   Sb: 4 O at 1.99–2.20 Å
   P: 4 O at 1.52–1.55 Å
   O: 1 P at 1.52–1.55 Å, 1 Sb at 1.99–2.20 Å

c) P2_1/m, 80.5 Å³ per formula unit, relative energy 0.0 kcal/mol; a = 4.718 Å, b = 6.746 Å, c = 5.080 Å, β = 94.9 °
   Sb: 4 O at 1.98–2.18 Å
   P: 4 O at 1.52–1.55 Å
   O: 1 P at 1.52–1.55 Å, 1 Sb at 1.98–2.18 Å